Reaction energies between solids at 0 K (calculated, machine-learned potential)

MoO3 + Tb2O3 ⟶ Tb2MoO6   −1.40 ± 0.15 eV
3 SrO + 2 Nd2O3 ⟶ Sr3Nd4O9   0.69 ± 0.3 eV
9 Li2O + 5 Cr2O3 ⟶ 2 Li9Cr5O12   −3.10 ± 0.7 eV
3 ZrO2 + 2 Yb2O3 ⟶ Yb4Zr3O12   −0.49 ± 0.3 eV

* * *

P2O5 + 4 CaO ⟶ Ca4P2O9   -157 ± 6 kcal/mol
3 HgS + Tl2S ⟶ Tl2Hg3S4   -2 ± 5 kcal/mol
3 GeS2 + 2 Pr2S3 ⟶ Pr4Ge3S12   -11 ± 10 kcal/mol

* * *

3 Na2O + 8 BeO ⟶ Na6Be8O11
Formation energies (kcal/mol): Na2O -98.94; BeO -145.97; Na6Be8O11 -1480.16.
ΔE = 1×(-1480.16) − 3×(-98.94) − 8×(-145.97) ≈ -16 ± 10 kcal/mol

5 AuF3 + 2 ErF3 ⟶ Er2Au5F21
Formation energies (kcal/mol): AuF3 -88.5; ErF3 -408.0; Er2Au5F21 -1281.3.
ΔE = 1×(-1281.3) − 5×(-88.5) − 2×(-408.0) ≈ -23 ± 5 kcal/mol

4 TlI + SnI2 ⟶ Tl4SnI6
Formation energies (kcal/mol): TlI -29.5; SnI2 -35.9; Tl4SnI6 -156.2.
ΔE = 1×(-156.2) − 4×(-29.5) − 1×(-35.9) ≈ -2 ± 1.8 kcal/mol

* * *

3 CsI + ZnI2 ⟶ Cs3ZnI5   -8 ± 1.5 kcal/mol
Si3N4 + 5 PrN ⟶ Pr5Si3N9   -29 ± 13 kcal/mol
SrO + Nd2O3 ⟶ SrNd2O4   3 ± 3 kcal/mol
SiO2 + Er2O3 ⟶ Er2SiO5   -19 ± 3 kcal/mol
Nb2O5 + 4 NiO ⟶ Ni4Nb2O9   -11 ± 6 kcal/mol
2 BaS + HfS2 ⟶ Ba2HfS4   -12 ± 4 kcal/mol

* * *

5 Sb2O5 + Na2O = 2 NaSb5O13   -5.30 ± 0.6 eV
3 CsBr + 2 TbBr3 = Cs3Tb2Br9   -1.70 ± 0.1 eV
4 Li2O + HfO2 = Li8HfO6   -0.75 ± 0.2 eV
3 Cs2Se + 7 Y2Se3 = 2 Cs3Y7Se12   -5.45 ± 1.2 eV

* * *

SiO2 + 2 EuO ⟶ Eu2SiO4
Formation energies (kJ/mol): SiO2 -922; EuO -596; Eu2SiO4 -2293.
ΔE = 1×(-2293) − 1×(-922) − 2×(-596) = -179 ± 11 kJ/mol

V2O5 + 3 CuO ⟶ Cu3V2O8
Formation energies (kJ/mol): V2O5 -1570; CuO -155; Cu3V2O8 -2080.
ΔE = 1×(-2080) − 1×(-1570) − 3×(-155) = -45 ± 20 kJ/mol

ThO2 + GeO2 ⟶ ThGeO4
Formation energies (kJ/mol): ThO2 -1234; GeO2 -580; ThGeO4 -1823.
ΔE = 1×(-1823) − 1×(-1234) − 1×(-580) = -9 ± 10 kJ/mol

2 BiI3 + 3 TlI ⟶ Tl3Bi2I9
Formation energies (kJ/mol): BiI3 -153.2; TlI -123.5; Tl3Bi2I9 -696.3.
ΔE = 1×(-696.3) − 2×(-153.2) − 3×(-123.5) ≈ -19 ± 10 kJ/mol

TaF5 + 2 RbF ⟶ Rb2TaF7
Formation energies (kJ/mol): TaF5 -1923.6; RbF -557.6; Rb2TaF7 -3260.7.
ΔE = 1×(-3260.7) − 1×(-1923.6) − 2×(-557.6) ≈ -222 ± 7 kJ/mol

ZnO + 2 MgO ⟶ Mg2ZnO3
Formation energies (kJ/mol): ZnO -352; MgO -604; Mg2ZnO3 -1539.
ΔE = 1×(-1539) − 1×(-352) − 2×(-604) = 21 ± 10 kJ/mol

3 WO3 + Gd2O3 ⟶ Gd2W3O12
Formation energies (kJ/mol): WO3 -850.9; Gd2O3 -1839.1; Gd2W3O12 -4571.5.
ΔE = 1×(-4571.5) − 3×(-850.9) − 1×(-1839.1) ≈ -180 ± 30 kJ/mol

V2O5 + 2 ZnO ⟶ Zn2V2O7
Formation energies (kJ/mol): V2O5 -1570; ZnO -352; Zn2V2O7 -2312.
ΔE = 1×(-2312) − 1×(-1570) − 2×(-352) = -38 ± 18 kJ/mol

B2O3 + 2 CoO ⟶ Co2B2O5
Formation energies (kJ/mol): B2O3 -1294.8; CoO -232.4; Co2B2O5 -1812.6.
ΔE = 1×(-1812.6) − 1×(-1294.8) − 2×(-232.4) ≈ -53 ± 14 kJ/mol

PbF4 + CaF2 ⟶ CaPbF6
Formation energies (kJ/mol): PbF4 -902; CaF2 -1233; CaPbF6 -2162.
ΔE = 1×(-2162) − 1×(-902) − 1×(-1233) = -27 ± 6 kJ/mol